## Relaxed crystal structure (calculated, ±3 kJ/mol per atom)

In3TaP2S4O24
Space group P1 (No. 1), 102 atoms in the conventional cell
Cell: a = 8.519 Å, b = 8.531 Å, c = 22.368 Å, α = 89.86 °, β = 89.93 °, γ = 60.16 °
Ta: neighbours 6 O at 1.86–2.06 Å
In: neighbours 6 O at 2.02–2.21 Å
P: neighbours 4 O at 1.48–1.61 Å
S: neighbours 4 O at 1.45–1.52 Å
O: neighbours 0 to 1 S at 1.45–1.52 Å, 0 to 1 In at 2.02–2.21 Å, 0 to 1 P at 1.48–1.61 Å, 0 to 1 Ta at 1.86–2.06 Å
Volume 470.0 Å³ per formula unit, formation energy -6575 kJ/mol